Relaxed crystal structure (computed, ±1.2 kcal/mol per atom)

### Ni10SbP3
Space group P-3m1 (No. 164), 42 atoms in the conventional cell
Cell: a = 7.640 Å, c = 9.580 Å
Ni ×6 at 0.3376 0.0000 0.0000; neighbours 2 P at 2.24 Å, 9 Ni at 2.48–2.82 Å, 2 Sb at 2.87 Å
Ni ×2 at 0.0000 0.0000 0.8803; neighbours 3 P at 2.28 Å, 10 Ni at 2.29–2.82 Å
Ni ×6 at 0.8115 0.1885 0.5719; neighbours 3 P at 2.19–2.29 Å, 8 Ni at 2.51–2.85 Å, 1 Sb at 2.59 Å
Ni ×2 at 0.3333 0.6667 0.5973; neighbours 3 P at 2.39 Å, 1 Sb at 2.51 Å, 9 Ni at 2.51–2.78 Å
Ni ×6 at 0.5080 0.4920 0.7421; neighbours 3 P at 2.26–2.32 Å, 8 Ni at 2.51–2.77 Å, 1 Sb at 2.57 Å
Ni ×2 at 0.3333 0.6667 0.1115; neighbours 3 P at 2.36 Å, 1 Sb at 2.42 Å, 9 Ni at 2.53–2.75 Å
Ni ×6 at 0.1366 0.8634 0.6980; neighbours 2 P at 2.28 Å, 7 Ni at 2.51–2.78 Å, 2 Sb at 2.62–3.03 Å
Sb ×2 at 0.3333 0.6667 0.8592; neighbours 14 Ni at 2.42–3.03 Å
Sb ×1 at 0.0000 0.0000 0.5000; neighbours 12 Ni at 2.59–2.62 Å
P ×3 at 0.5000 0.0000 0.5000; neighbours 8 Ni at 2.19–2.39 Å
P ×6 at 0.8355 0.1645 0.8091; neighbours 9 Ni at 2.24–2.36 Å
Volume 161.4 Å³ per formula unit, formation energy -147 kcal/mol
Same arrangement of atoms: Ni10GaP3, Ni10SnP3

Relaxed crystal structures

In4N2Se3
Space group P2_1 (No. 4), 18 atoms in the conventional cell
Cell: a = 3.756 Å, b = 8.889 Å, c = 12.752 Å, β = 90.15 °
In ×2 at 0.4393 0.4221 0.6402
In ×2 at 0.4411 0.5776 0.8604
In ×2 at 0.0392 0.2767 0.3272
In ×2 at 0.0393 0.7232 0.1726
Se ×2 at 0.3651 0.5017 0.2526
Se ×2 at 0.0573 0.0685 0.0066
Se ×2 at 0.0616 0.9299 0.4924
N ×2 at 0.4466 0.3463 0.8004
N ×2 at 0.4467 0.6539 0.7005
Volume 212.9 Å³ per formula unit, formation energy -37 kcal/mol

---

SnBrCl
Space group P-1 (No. 2), 6 atoms in the conventional cell
Cell: a = 5.817 Å, b = 5.963 Å, c = 6.093 Å, α = 103.34 °, β = 108.94 °, γ = 95.35 °
Sn ×2 at 0.8636 0.6571 0.2107
Br ×2 at 0.9014 0.1979 0.2794
Cl ×2 at 0.5367 0.3453 0.7284
Volume 95.6 Å³ per formula unit, formation energy -65 kcal/mol

---

Hf4Fe4Ge7
Space group I4/mmm (No. 139), 60 atoms in the conventional cell
Cell: a = 13.277 Å, c = 5.134 Å
Hf ×8 at 0.1386 0.1386 0.0000
Hf ×8 at 0.5000 0.6942 0.0000
Fe ×16 at 0.6490 0.1490 0.7500
Ge ×8 at 0.7949 0.7949 0.5000
Ge ×8 at 0.5000 0.7883 0.5000
Ge ×8 at 0.5000 0.9066 0.0000
Ge ×4 at 0.0000 0.0000 0.7510
Volume 226.2 Å³ per formula unit, formation energy -189 kcal/mol
Same arrangement of atoms: Hf4Co4Ge7, Ti4Co4Ge7, Ta4Co4Si7, Sc4Co4Ge7

---

NaCe3GeS7
Space group P6_3 (No. 173), 24 atoms in the conventional cell
Cell: a = 10.282 Å, c = 5.786 Å
Na ×2 at 0.0000 0.0000 0.5144
Ce ×6 at 0.8741 0.2344 0.2507
Ge ×2 at 0.6667 0.3333 0.6670
S ×2 at 0.6667 0.3333 0.0430
S ×6 at 0.1681 0.2578 0.2658
S ×6 at 0.5197 0.4121 0.5148
Volume 264.9 Å³ per formula unit, formation energy -517 kcal/mol
Same arrangement of atoms: Ce3MnAlS7, CoLa3FeS7, NaGd3GeS7, La3MnFeS7